## Relaxed crystal structures (computed, machine-learned potential, ±0.03 eV per atom)

### FeBiS2Br
Space group C2/m (No. 12), 20 atoms in the conventional cell
Cell: a = 12.455 Å, b = 3.854 Å, c = 9.343 Å, β = 91.41 °
Fe ×2 at 0.5000 0.5000 0.0000; neighbours 6 S at 2.48–2.59 Å
Fe ×2 at 0.0000 0.0000 0.5000; neighbours 2 S at 2.49 Å, 4 Br at 2.63 Å
Bi ×4 at 0.2133 0.5000 0.7967; neighbours 5 S at 2.59–3.04 Å, 3 Br at 3.47–3.51 Å
S ×4 at 0.3657 0.0000 0.9498; neighbours 2 Fe at 2.59 Å, 3 Bi at 2.59–3.04 Å
S ×4 at 0.4324 0.5000 0.2470; neighbours 2 Fe at 2.48 Å, 2 Bi at 2.67 Å
Br ×4 at 0.1344 0.5000 0.4381; neighbours 2 Fe at 2.63 Å, 3 Bi at 3.47–3.51 Å
Volume 112.1 Å³ per formula unit, formation energy −2.58 eV per formula unit

---

### Na6Ca6SiGe2S11O48
Space group P1 (No. 1), 222 atoms in the conventional cell
Cell: a = 8.692 Å, b = 14.892 Å, c = 22.475 Å, α = 90.32 °, β = 90.48 °, γ = 90.49 °
Na: neighbours 5 to 9 O at 2.13–3.03 Å
Ca: neighbours 6 to 8 O at 2.11–3.12 Å
Si: neighbours 4 O at 1.56–1.69 Å
Ge: neighbours 6 O at 1.72–2.01 Å
S: neighbours 4 O at 1.43–1.53 Å
O: neighbours 0 to 1 S at 1.43–1.53 Å, 0 to 2 Ca at 2.11–3.12 Å, 0 to 2 Na at 2.13–3.03 Å, 0 to 1 Si at 1.56–1.69 Å, 0 to 1 Ge at 1.72–2.01 Å
Volume 969.7 Å³ per formula unit, formation energy −161.14 eV per formula unit

---

### TlAuPSe3
Space group C2/m (No. 12), 24 atoms in the conventional cell
Cell: a = 12.108 Å, b = 7.117 Å, c = 8.241 Å, β = 120.13 °
Tl ×4 at 0.7894 0.5000 0.2343; neighbours 9 Se at 3.17–3.66 Å
P ×4 at 0.0299 0.0000 0.6524; neighbours 3 Se at 2.15–2.21 Å, 1 P at 2.24 Å
Au ×4 at 0.0000 0.7609 0.0000; neighbours 2 Se at 2.41 Å
Se ×4 at 0.2649 0.5000 0.1844; neighbours 1 P at 2.15 Å, 3 Tl at 3.17–3.58 Å
Se ×8 at 0.0660 0.2565 0.3289; neighbours 1 P at 2.21 Å, 1 Au at 2.41 Å, 3 Tl at 3.49–3.66 Å
Volume 153.5 Å³ per formula unit, formation energy −1.15 eV per formula unit

## Relaxed crystal structure (±0.05 eV per atom)

MgYb3
Space group Pm-3m (No. 221), 4 atoms in the conventional cell
Cell: a = 5.168 Å
Yb ×3 at 0.0000 0.0000 0.5000; neighbours 4 Mg at 3.65 Å, 8 Yb at 3.65 Å
Mg ×1 at 0.5000 0.5000 0.5000; neighbours 12 Yb at 3.65 Å
Volume 138.1 Å³ per formula unit, formation energy 0.02 eV per formula unit